Crystal structures (calculated, ±0.7 kcal/mol per atom)

Bi3SbO7
Space group P-1 (No. 2), 22 atoms in the conventional cell
Cell: a = 6.594 Å, b = 6.971 Å, c = 7.575 Å, α = 73.41 °, β = 89.23 °, γ = 75.87 °
Bi ×2 at 0.4890 0.0106 0.2549; neighbours 7 O at 2.17–2.80 Å
Bi ×2 at 0.7380 0.5035 0.1221; neighbours 5 O at 2.13–2.64 Å
Bi ×2 at 0.2625 0.5395 0.3697; neighbours 6 O at 2.12–2.56 Å
Sb ×1 at 0.0000 0.0000 0.5000; neighbours 6 O at 1.97–2.01 Å
Sb ×1 at 0.0000 0.0000 0.0000; neighbours 6 O at 1.95–2.02 Å
O ×2 at 0.5271 0.6215 0.8143; neighbours 4 Bi at 2.13–2.55 Å
O ×2 at 0.7240 0.9538 0.0572; neighbours 1 Sb at 1.95 Å, 2 Bi at 2.19–2.68 Å
O ×2 at 0.7261 0.9414 0.4747; neighbours 1 Sb at 1.97 Å, 2 Bi at 2.17–2.53 Å
O ×2 at 0.4741 0.3365 0.6344; neighbours 4 Bi at 2.12–2.64 Å
O ×2 at 0.1105 0.7000 0.0354; neighbours 1 Sb at 1.98 Å, 2 Bi at 2.16–2.56 Å
O ×2 at 0.8902 0.2991 0.3804; neighbours 1 Sb at 1.97 Å, 2 Bi at 2.15–2.54 Å
O ×2 at 0.0943 0.9276 0.2688; neighbours 2 Sb at 2.01 Å, 2 Bi at 2.55–2.80 Å
Volume 161.5 Å³ per formula unit, formation energy -349 kcal/mol

---

Bi13Si2Sb2O28
Space group P-1 (No. 2), 45 atoms in the conventional cell
Cell: a = 6.033 Å, b = 9.412 Å, c = 13.034 Å, α = 78.37 °, β = 77.58 °, γ = 82.06 °
Si ×2 at 0.2529 0.3155 0.0073; neighbours 4 O at 1.63–1.66 Å
Bi ×2 at 0.9325 0.6300 0.5909; neighbours 6 O at 2.13–2.82 Å
Bi ×2 at 0.7393 0.3369 0.1808; neighbours 7 O at 2.13–2.86 Å
Bi ×2 at 0.3927 0.3674 0.6521; neighbours 5 O at 2.11–2.78 Å
Bi ×2 at 0.3039 0.9129 0.4715; neighbours 6 O at 2.09–2.85 Å
Bi ×2 at 0.2353 0.5698 0.1546; neighbours 6 O at 2.13–2.89 Å
Bi ×1 at 0.0000 0.0000 0.0000; neighbours 4 O at 2.37–2.51 Å
Bi ×2 at 0.4455 0.9830 0.1652; neighbours 6 O at 2.08–2.89 Å
Sb ×2 at 0.9342 0.9789 0.2936; neighbours 6 O at 1.97–2.03 Å
O ×2 at 0.3437 0.4762 0.3005; neighbours 4 Bi at 2.13–2.86 Å
O ×2 at 0.1294 0.4299 0.5639; neighbours 3 Bi at 2.11–2.32 Å
O ×2 at 0.9761 0.3502 0.0303; neighbours 1 Si at 1.63 Å, 2 Bi at 2.16–2.89 Å
O ×2 at 0.3133 0.1360 0.0201; neighbours 1 Si at 1.66 Å, 3 Bi at 2.35–2.89 Å
O ×2 at 0.0234 0.1098 0.5605; neighbours 1 Sb at 1.97 Å, 3 Bi at 2.15–2.82 Å
O ×2 at 0.1648 0.8449 0.2154; neighbours 1 Sb at 2.00 Å, 2 Bi at 2.19–2.81 Å
O ×2 at 0.3674 0.3723 0.0929; neighbours 1 Si at 1.64 Å, 2 Bi at 2.16–2.68 Å
O ×2 at 0.9451 0.4428 0.2505; neighbours 4 Bi at 2.13–2.78 Å
O ×2 at 0.2418 0.8554 0.6427; neighbours 1 Sb at 1.98 Å, 2 Bi at 2.15–2.64 Å
O ×2 at 0.8394 0.0869 0.1611; neighbours 1 Sb at 1.97 Å, 3 Bi at 2.37–2.68 Å
O ×2 at 0.6349 0.6039 0.1129; neighbours 1 Si at 1.64 Å, 2 Bi at 2.41–2.53 Å
O ×2 at 0.2136 0.0863 0.2760; neighbours 1 Sb at 2.03 Å, 2 Bi at 2.08–2.85 Å
O ×2 at 0.3331 0.1324 0.6909; neighbours 1 Sb at 1.99 Å, 3 Bi at 2.23–2.75 Å
O ×2 at 0.6237 0.3124 0.5164; neighbours 3 Bi at 2.09–2.81 Å
Volume 704.5 Å³ per formula unit, formation energy -1499 kcal/mol

---

Bi13Si2Sb2O28
Space group P-1 (No. 2), 45 atoms in the conventional cell
Cell: a = 5.876 Å, b = 9.529 Å, c = 13.002 Å, α = 82.99 °, β = 79.28 °, γ = 84.77 °
Si ×2 at 0.2458 0.3212 0.9874; neighbours 4 O at 1.63–1.65 Å
Bi ×2 at 0.9183 0.6317 0.5912; neighbours 4 O at 2.13–2.32 Å
Bi ×2 at 0.7547 0.3228 0.1727; neighbours 6 O at 2.10–2.82 Å
Bi ×2 at 0.3779 0.3657 0.6657; neighbours 6 O at 2.07–2.89 Å
Bi ×2 at 0.3066 0.9076 0.4701; neighbours 5 O at 2.07–2.67 Å
Bi ×2 at 0.2512 0.5559 0.1552; neighbours 5 O at 2.14–2.79 Å
Bi ×1 at 0.0000 0.0000 0.0000; neighbours 4 O at 2.34–2.43 Å
Bi ×2 at 0.4640 0.9948 0.1727; neighbours 4 O at 2.13–2.55 Å
Sb ×2 at 0.9567 0.9887 0.2956; neighbours 6 O at 1.97–2.03 Å
O ×2 at 0.3645 0.4776 0.3053; neighbours 3 Bi at 2.19–2.33 Å
O ×2 at 0.1398 0.4456 0.5636; neighbours 3 Bi at 2.13–2.32 Å
O ×2 at 0.9623 0.3482 0.0174; neighbours 1 Si at 1.64 Å, 2 Bi at 2.15–2.79 Å
O ×2 at 0.3160 0.1563 0.9673; neighbours 1 Si at 1.63 Å, 2 Bi at 2.43–2.55 Å
O ×2 at 0.0343 0.1127 0.5635; neighbours 1 Sb at 1.97 Å, 2 Bi at 2.16–2.67 Å
O ×2 at 0.1959 0.8525 0.2188; neighbours 1 Sb at 2.03 Å, 1 Bi at 2.13 Å
O ×2 at 0.3622 0.3642 0.0839; neighbours 1 Si at 1.65 Å, 2 Bi at 2.14–2.74 Å
O ×2 at 0.9695 0.4249 0.2476; neighbours 4 Bi at 2.10–2.89 Å
O ×2 at 0.2273 0.8519 0.6374; neighbours 1 Sb at 1.98 Å, 2 Bi at 2.15–2.82 Å
O ×2 at 0.9246 0.0990 0.1602; neighbours 1 Sb at 1.97 Å, 2 Bi at 2.28–2.34 Å
O ×2 at 0.6533 0.5745 0.1191; neighbours 1 Si at 1.65 Å, 3 Bi at 2.34–2.89 Å
O ×2 at 0.2424 0.0838 0.3020; neighbours 1 Sb at 2.00 Å, 2 Bi at 2.14–2.65 Å
O ×2 at 0.3199 0.1111 0.7174; neighbours 1 Sb at 2.00 Å, 2 Bi at 2.18–2.47 Å
O ×2 at 0.6120 0.3078 0.5353; neighbours 2 Bi at 2.07 Å
Volume 708.2 Å³ per formula unit, formation energy -1499 kcal/mol

---

Sr2BiSbO6
Space group Fm-3m (No. 225), 40 atoms in the conventional cell
Cell: a = 8.419 Å
Sr ×8 at 0.2500 0.7500 0.7500; neighbours 12 O at 2.98 Å
Bi ×4 at 0.5000 0.5000 0.0000; neighbours 6 O at 2.25 Å
Sb ×4 at 0.5000 0.5000 0.5000; neighbours 6 O at 1.96 Å
O ×24 at 0.2669 0.0000 0.0000; neighbours 1 Sb at 1.96 Å, 1 Bi at 2.25 Å, 4 Sr at 2.98 Å
Volume 149.2 Å³ per formula unit, formation energy -502 kcal/mol

---

Bi3W2SbO12
Space group P1 (No. 1), 18 atoms in the conventional cell
Cell: a = 5.436 Å, b = 5.494 Å, c = 8.575 Å, α = 71.35 °, β = 89.81 °, γ = 89.77 °
Bi ×1 at 0.0193 0.6968 0.6487; neighbours 6 O at 2.19–2.60 Å
Bi ×1 at 0.9818 0.3777 0.3408; neighbours 6 O at 2.14–2.67 Å
Bi ×1 at 0.4842 0.2048 0.6539; neighbours 6 O at 2.14–2.61 Å
Sb ×1 at 0.5216 0.8941 0.3452; neighbours 3 O at 2.01–2.11 Å
W ×1 at 0.5038 0.4912 0.9993; neighbours 6 O at 1.78–2.15 Å
W ×1 at 0.9943 0.9939 0.9992; neighbours 6 O at 1.78–2.17 Å
O ×1 at 0.4453 0.5395 0.7793; neighbours 1 W at 1.85 Å, 2 Bi at 2.42–2.60 Å
O ×1 at 0.5458 0.2941 0.2261; neighbours 1 W at 1.91 Å, 1 Sb at 2.11 Å, 1 Bi at 2.67 Å
O ×1 at 0.0558 0.0326 0.7802; neighbours 1 W at 1.85 Å, 2 Bi at 2.46–2.61 Å
O ×1 at 0.9512 0.8108 0.2229; neighbours 1 W at 1.87 Å, 1 Bi at 2.27 Å
O ×1 at 0.2873 0.7154 0.0297; neighbours 2 W at 1.78–2.16 Å
O ×1 at 0.7821 0.6721 0.9785; neighbours 2 W at 1.79–2.17 Å
O ×1 at 0.2080 0.2224 0.0261; neighbours 2 W at 1.78–2.15 Å
O ×1 at 0.7138 0.1774 0.9711; neighbours 2 W at 1.80–2.14 Å
O ×1 at 0.2341 0.4820 0.5035; neighbours 3 Bi at 2.14–2.29 Å
O ×1 at 0.7604 0.9871 0.4954; neighbours 1 Sb at 2.01 Å, 3 Bi at 2.21–2.56 Å
O ×1 at 0.2703 0.9853 0.4954; neighbours 1 Sb at 2.04 Å, 3 Bi at 2.19–2.65 Å
O ×1 at 0.7410 0.4874 0.5047; neighbours 3 Bi at 2.14–2.46 Å
Volume 242.6 Å³ per formula unit, formation energy -728 kcal/mol

---

Sc3Bi3O11
Space group P1 (No. 1), 68 atoms in the conventional cell
Cell: a = 9.565 Å, b = 9.628 Å, c = 9.737 Å, α = 89.70 °, β = 88.82 °, γ = 89.20 °
Sc: neighbours 6 to 8 O at 1.98–2.52 Å
Bi: neighbours 4 to 7 O at 2.03–2.92 Å
O: neighbours 0 to 3 Sc at 1.98–2.52 Å, 0 to 4 Bi at 2.03–2.92 Å, 0 to 1 O at 1.48–1.52 Å
Volume 224.1 Å³ per formula unit, formation energy -852 kcal/mol

---

Bi2SeO6
Space group Cc (No. 9), 36 atoms in the conventional cell
Cell: a = 5.692 Å, b = 15.608 Å, c = 5.950 Å, β = 95.00 °
Bi ×4 at 0.3057 0.5759 0.5458; neighbours 8 O at 2.20–2.89 Å
Bi ×4 at 0.8288 0.5865 0.9608; neighbours 7 O at 2.17–2.84 Å
Se ×4 at 0.7274 0.2865 0.8909; neighbours 4 O at 1.63–1.65 Å
O ×4 at 0.5452 0.6636 0.2043; neighbours 1 Se at 1.65 Å, 2 Bi at 2.56–2.89 Å
O ×4 at 0.1897 0.6830 0.8616; neighbours 1 Se at 1.64 Å, 2 Bi at 2.64 Å
O ×4 at 0.9927 0.6815 0.3507; neighbours 1 Se at 1.63 Å, 2 Bi at 2.62–2.84 Å
O ×4 at 0.6525 0.6774 0.6361; neighbours 1 Se at 1.65 Å, 2 Bi at 2.53–2.55 Å
O ×4 at 0.0075 0.4906 0.2008; neighbours 4 Bi at 2.25–2.87 Å
O ×4 at 0.5008 0.4778 0.3488; neighbours 3 Bi at 2.17–2.28 Å
Volume 131.7 Å³ per formula unit, formation energy -219 kcal/mol

---

Bi2SeO2
Space group I4/mmm (No. 139), 10 atoms in the conventional cell
Cell: a = 3.858 Å, c = 12.113 Å
Bi ×4 at 0.0000 0.0000 0.3540; neighbours 4 O at 2.30 Å, 4 Se at 3.25 Å
Se ×2 at 0.0000 0.0000 0.0000; neighbours 8 Bi at 3.25 Å
O ×4 at 0.5000 0.0000 0.2500; neighbours 4 Bi at 2.30 Å
Volume 90.2 Å³ per formula unit, formation energy -108 kcal/mol

Crystal structure (±0.03 eV per atom)

### Bi2Se3O10
Space group C2/c (No. 15), 60 atoms in the conventional cell
Cell: a = 15.835 Å, b = 7.426 Å, c = 8.039 Å, β = 113.21 °
Bi ×8; neighbours 7 O at 2.19–2.85 Å
Se ×8; neighbours 3 O at 1.70–1.74 Å
Se ×4; neighbours 4 O at 1.64 Å
O ×8; neighbours 1 Se at 1.64 Å, 1 Bi at 2.55 Å
O ×8; neighbours 1 Se at 1.64 Å, 2 Bi at 2.42–2.85 Å
O ×8; neighbours 1 Se at 1.70 Å, 1 Bi at 2.25 Å
O ×8; neighbours 1 Se at 1.70 Å, 1 Bi at 2.19 Å
O ×8; neighbours 1 Se at 1.74 Å, 2 Bi at 2.24–2.72 Å
Volume 217.2 Å³ per formula unit, formation energy -15.55 eV per formula unit